# Crystal structure (computed, machine-learned potential, ±0.05 eV per atom)

### MnPd2Al
Space group P4/mmm (No. 123), 4 atoms in the conventional cell
Cell: a = 2.984 Å, c = 6.503 Å
Mn ×1 at 0.0000 0.0000 0.5000; neighbours 8 Pd at 2.74 Å, 4 Mn at 2.98 Å, 2 Al at 3.25 Å
Al ×1 at 0.0000 0.0000 0.0000; neighbours 8 Pd at 2.59 Å, 4 Al at 2.98 Å, 2 Mn at 3.25 Å
Pd ×2 at 0.5000 0.5000 0.2315; neighbours 4 Al at 2.59 Å, 4 Mn at 2.74 Å, 5 Pd at 2.98–3.01 Å
Volume 57.9 Å³ per formula unit, formation energy -2.90 eV per formula unit

* * *

# Crystal structures (±0.03 eV/atom)

### Sr3InRhO6
Space group R-3c (No. 167), 66 atoms in the conventional cell
Cell: a = 9.580 Å, c = 11.331 Å
Sr ×18 at 0.6667 0.7031 0.5833; neighbours 8 O at 2.49–2.67 Å
In ×6 at 0.0000 0.0000 0.2500; neighbours 6 O at 2.20 Å
Rh ×6 at 0.0000 0.0000 0.5000; neighbours 6 O at 2.06 Å
O ×36 at 0.4876 0.8421 0.5514; neighbours 1 Rh at 2.06 Å, 1 In at 2.20 Å, 4 Sr at 2.49–2.67 Å
Volume 150.1 Å³ per formula unit, formation energy -2.446 eV/atom
Same arrangement of atoms: Ca3ZnMnO6, Sr3HoRhO6, Sr3CdPtO6, Ba3MnUSe6

---

### SrAl2Si6O21
Space group P-1 (No. 2), 60 atoms in the conventional cell
Cell: a = 6.872 Å, b = 7.665 Å, c = 17.091 Å, α = 89.86 °, β = 89.22 °, γ = 84.03 °
Sr ×2 at 0.3969 0.8444 0.2506; neighbours 8 O at 2.47–2.91 Å
Al ×2 at 0.3903 0.7961 0.0553; neighbours 4 O at 1.71–1.77 Å
Al ×2 at 0.6034 0.2032 0.5545; neighbours 4 O at 1.71–1.77 Å
Si ×2 at 0.9197 0.3476 0.0513; neighbours 4 O at 1.59–1.62 Å
Si ×2 at 0.0789 0.6497 0.5526; neighbours 4 O at 1.58–1.63 Å
Si ×2 at 0.3285 0.1841 0.0912; neighbours 4 O at 1.59–1.64 Å
Si ×2 at 0.6676 0.8161 0.5902; neighbours 4 O at 1.59–1.63 Å
Si ×2 at 0.5584 0.4653 0.1586; neighbours 4 O at 1.59–1.63 Å
Si ×2 at 0.4333 0.5335 0.6584; neighbours 4 O at 1.60–1.63 Å
O ×2 at 0.3623 0.9804 0.1185; neighbours 1 Si at 1.62 Å, 1 Al at 1.77 Å, 1 Sr at 2.49 Å
O ×2 at 0.6312 0.0194 0.6181; neighbours 1 Si at 1.62 Å, 1 Al at 1.77 Å, 1 Sr at 2.47 Å
O ×2 at 0.4052 0.2109 0.0043; neighbours 1 Si at 1.59 Å, 1 Al at 1.72 Å
O ×2 at 0.6009 0.7914 0.5028; neighbours 1 Si at 1.59 Å, 1 Al at 1.72 Å
O ×2 at 0.1831 0.7841 0.0020; neighbours 1 Si at 1.59 Å, 1 Al at 1.71 Å
O ×2 at 0.8101 0.2199 0.4994; neighbours 1 Si at 1.58 Å, 1 Al at 1.71 Å
O ×2 at 0.0978 0.2484 0.1008; neighbours 2 Si at 1.62 Å
O ×2 at 0.8968 0.7501 0.6015; neighbours 2 Si at 1.62 Å
O ×2 at 0.4254 0.6375 0.1296; neighbours 1 Si at 1.61 Å, 1 Al at 1.76 Å, 1 Sr at 2.60 Å
O ×2 at 0.5672 0.3617 0.6286; neighbours 1 Si at 1.61 Å, 1 Al at 1.75 Å, 1 Sr at 2.60 Å
O ×2 at 0.4458 0.2914 0.1548; neighbours 2 Si at 1.61–1.64 Å
O ×2 at 0.5430 0.7085 0.6526; neighbours 2 Si at 1.61–1.63 Å
O ×2 at 0.7667 0.4398 0.1156; neighbours 2 Si at 1.59–1.62 Å
O ×2 at 0.2235 0.5556 0.6184; neighbours 2 Si at 1.60–1.63 Å
O ×1 at 0.0000 0.5000 0.0000; neighbours 2 Si at 1.60 Å
O ×1 at 0.0000 0.5000 0.5000; neighbours 2 Si at 1.60 Å
O ×2 at 0.5971 0.5134 0.2494; neighbours 2 Si at 1.63 Å, 1 Sr at 2.76 Å
O ×2 at 0.8554 0.8980 0.1302; neighbours 1 O at 1.21 Å
O ×2 at 0.0740 0.4958 0.2496; neighbours 1 O at 1.20 Å
O ×2 at 0.9321 0.3480 0.7416; neighbours 1 O at 1.20 Å, 1 Sr at 2.83 Å
O ×2 at 0.7689 0.9111 0.1922; neighbours 1 O at 1.21 Å, 1 Sr at 2.83 Å
O ×2 at 0.0545 0.1017 0.2563; neighbours 1 Sr at 2.91 Å
Volume 447.7 Å³ per formula unit, formation energy -2.635 eV/atom